## Relaxed crystal structures (computed, ±0.7 kcal/mol per atom)

### CeMoBrO4
Space group P2_1/c (No. 14), 28 atoms in the conventional cell
Cell: a = 9.748 Å, b = 5.815 Å, c = 7.922 Å, β = 90.27 °
Ce ×4 at 0.2160 0.8007 0.6273
Mo ×4 at 0.3594 0.2476 0.4116
Br ×4 at 0.9721 0.7523 0.3758
O ×4 at 0.5352 0.2649 0.3770
O ×4 at 0.3479 0.1825 0.6298
O ×4 at 0.2746 0.9872 0.3452
O ×4 at 0.2711 0.9792 0.9028
Volume 112.3 Å³ per formula unit, formation energy −421 kcal/mol

### Ce3NBr6
Space group Pbca (No. 61), 80 atoms in the conventional cell
Cell: a = 11.060 Å, b = 11.649 Å, c = 16.932 Å
Ce ×8 at 0.6547 0.9630 0.3270
Ce ×8 at 0.4894 0.2188 0.0499
Ce ×8 at 0.8632 0.0206 0.0597
Br ×8 at 0.3686 0.5618 0.3387
Br ×8 at 0.8346 0.2891 0.8090
Br ×8 at 0.6397 0.0316 0.9460
Br ×8 at 0.6048 0.4130 0.2258
Br ×8 at 0.7558 0.2158 0.5463
Br ×8 at 0.4672 0.8113 0.6254
N ×8 at 0.4506 0.0908 0.5597
Volume 272.7 Å³ per formula unit, formation energy −505 kcal/mol

### Ce10Si10N17BrO9
Space group P1 (No. 1), 94 atoms in the conventional cell
Cell: a = 10.520 Å, b = 11.202 Å, c = 11.584 Å, α = 90.06 °, β = 90.07 °, γ = 90.04 °
Ce: neighbours 3 to 6 N at 2.31–3.20 Å, 2 to 4 O at 2.38–2.88 Å, 0 to 1 Br at 3.21–3.99 Å
Si: neighbours 0 to 2 O at 1.65–1.70 Å, 2 to 4 N at 1.69–1.77 Å
Br: neighbours 5 Ce at 3.21–3.99 Å
N: neighbours 1 to 2 Si at 1.69–1.77 Å, 2 to 4 Ce at 2.31–3.20 Å
O: neighbours 1 Si at 1.65–1.70 Å, 3 to 4 Ce at 2.38–2.88 Å
Volume 682.5 Å³ per formula unit, formation energy −2395 kcal/mol

### Rb2NaCeBr6
Space group Fm-3m (No. 225), 40 atoms in the conventional cell
Cell: a = 11.340 Å
Rb ×8 at 0.2500 0.2500 0.7500
Na ×4 at 0.0000 0.0000 0.5000
Ce ×4 at 0.0000 0.5000 0.5000
Br ×24 at 0.7520 0.0000 0.5000
Volume 364.6 Å³ per formula unit, formation energy −470 kcal/mol
Same arrangement of atoms: Rb2AgInBr6, Ca2YBiO6, K2AgIrF6, LiTl2InCl6

### CeBr3O7
Space group P1 (No. 1), 22 atoms in the conventional cell
Cell: a = 7.110 Å, b = 7.265 Å, c = 7.740 Å, α = 80.89 °, β = 85.42 °, γ = 73.16 °
Ce ×1 at 0.3079 0.2189 0.3375
Ce ×1 at 0.7028 0.7813 0.6637
Br ×1 at 0.8029 0.2234 0.4972
Br ×1 at 0.2436 0.7452 0.5016
Br ×1 at 0.5901 0.2331 0.8635
Br ×1 at 0.4274 0.6714 0.0618
Br ×1 at 0.1385 0.3920 0.8118
Br ×1 at 0.8430 0.6231 0.2095
O ×1 at 0.3555 0.0635 0.1664
O ×1 at 0.6411 0.9800 0.8392
O ×1 at 0.4796 0.4561 0.2009
O ×1 at 0.5023 0.6140 0.8513
O ×1 at 0.3630 0.9077 0.5509
O ×1 at 0.6461 0.0836 0.4680
O ×1 at 0.1752 0.3580 0.5954
O ×1 at 0.7456 0.6518 0.4211
O ×1 at 0.0555 0.9711 0.9030
O ×1 at 0.9916 0.0042 0.0476
O ×1 at 0.9888 0.1692 0.3450
O ×1 at 0.0186 0.8039 0.6069
O ×1 at 0.0913 0.5405 0.2245
O ×1 at 0.8896 0.5082 0.8331
Volume 188.8 Å³ per formula unit, formation energy −186 kcal/mol

### CeBrO
Space group P4/nmm (No. 129), 6 atoms in the conventional cell, origin choice 2
Cell: a = 4.077 Å, c = 7.364 Å
Ce ×2 at 0.7500 0.7500 0.1610
Br ×2 at 0.7500 0.7500 0.6376
O ×2 at 0.7500 0.2500 0.0000
Volume 61.2 Å³ per formula unit, formation energy −228 kcal/mol
Same arrangement of atoms: NbNSe, ErClO, EuClO, TmClO